# Mixtures of solids and their lowest-energy products at 0 K (computed)

CdO + ZnO: no products of lower energy found

Al2Se3 + SnSe2: no products of lower energy found

TaCl5 + GdCl3: no products of lower energy found

24 TiSe2 + 32 Rh ⟶ 7 Rh2Se3 + 6 TiRh3 + 9 Ti2Se3
Formation energies (kcal/mol): TiSe2 -85.0; Rh 0.0; Rh2Se3 -58.3; TiRh3 -57.3; Ti2Se3 -153.8.
ΔE = 7×(-58.3) + 6×(-57.3) + 9×(-153.8) − 24×(-85.0) − 32×(0.0) ≈ -96 ± 40 kcal/mol

* * *

LaF3 + Lu: no products of lower energy found
5 Bi2O3 + 3 Sb2O3 = 4 Bi + 6 BiSbO4   -300 ± 80 kJ/mol
ErI3 + HoI3: no products of lower energy found
3 RuO2 + 4 Sm = 3 Ru + 2 Sm2O3   -2705 ± 20 kJ/mol
SmN + NdN: no products of lower energy found
3 CdCl2 + 2 Tb = 3 Cd + 2 TbCl3   -842 ± 20 kJ/mol